Relaxed crystal structure (calculated, machine-learned potential, ±0.03 eV per atom)

### Rb2CoI4
Space group P2_1/m (No. 11), 14 atoms in the conventional cell
Cell: a = 7.578 Å, b = 7.996 Å, c = 10.195 Å, β = 109.56 °
Rb ×2 at 0.3012 0.7500 0.4619; neighbours 9 I at 3.58–4.19 Å
Rb ×2 at 0.7946 0.2500 0.0857; neighbours 8 I at 3.64–4.10 Å
Co ×2 at 0.3000 0.2500 0.7139; neighbours 4 I at 2.59–2.61 Å
I ×2 at 0.8687 0.7500 0.5551; neighbours 1 Co at 2.61 Å, 5 Rb at 3.70–4.19 Å
I ×2 at 0.9195 0.7500 0.1387; neighbours 1 Co at 2.59 Å, 4 Rb at 3.58–4.10 Å
I ×4 at 0.4771 0.0050 0.2217; neighbours 1 Co at 2.59 Å, 4 Rb at 3.67–3.76 Å
Volume 291.1 Å³ per formula unit, formation energy -7.98 eV per formula unit